ZrRh3B polymorphs (calculated, ±3 kJ/mol)

a) Pm-3m, 68.5 Å³ per formula unit, energy above the lowest 0.0 kJ/mol; a = 4.091 Å
   Zr (0.000, 0.000, 0.000): 12 Rh at 2.89 Å, 6 Zr at 4.09 Å
   B (0.500, 0.500, 0.500): 6 Rh at 2.05 Å
   Rh (0.000, 0.500, 0.500): 2 B at 2.05 Å, 8 Rh at 2.89 Å, 4 Zr at 2.89 Å
b) Cm, 68.8 Å³ per formula unit, energy above the lowest 63.6 kJ/mol; a = 9.130 Å, b = 3.924 Å, c = 4.069 Å, β = 109.3 °
   Zr (0.232, 0.000, 0.266): 12 Rh at 2.75–3.24 Å, 3 B at 2.75–2.88 Å, 4 Zr at 3.92–4.07 Å
   B (0.552, 0.000, 0.479): 5 Rh at 1.96–2.24 Å, 3 Zr at 2.75–2.88 Å
   Rh (0.479, 0.500, 0.490): 2 B at 2.08 Å, 8 Rh at 2.71–3.17 Å, 4 Zr at 2.75–3.24 Å
   Rh (0.262, 0.500, 0.817): 1 B at 1.96 Å, 7 Rh at 2.69–3.17 Å, 4 Zr at 2.75–2.93 Å
   Rh (0.475, 0.000, 0.948): 2 B at 2.04–2.24 Å, 7 Rh at 2.69–2.94 Å, 4 Zr at 2.91–3.01 Å

---

QRu3 (Pm-3m), Q = Tb, Dy, Tm and Lu (±1.2 kcal/mol per atom)

| compound | a (Å) | Q–Ru distance (Å) | formation energy from the elements (kcal/mol) |
| --- | --- | --- | --- |
| TbRu3 | 3.981 | 2.81 | 16 |
| DyRu3 | 4.002 | 2.83 | 18 |
| TmRu3 | 3.981 | 2.82 | 14 |
| LuRu3 | 3.966 | 2.80 | 11 |

---

Crystal structures (±0.07 eV per atom)

Ta2VRu
Space group Fm-3m (No. 225), 16 atoms in the conventional cell
Cell: a = 6.281 Å
Ta ×8 at 0.2500 0.7500 0.2500; neighbours 4 Ru at 2.72 Å, 4 V at 2.72 Å, 6 Ta at 3.14 Å
V ×4 at 0.5000 0.5000 0.5000; neighbours 8 Ta at 2.72 Å, 6 Ru at 3.14 Å
Ru ×4 at 0.0000 0.0000 0.0000; neighbours 8 Ta at 2.72 Å, 6 V at 3.14 Å
Volume 62.0 Å³ per formula unit, formation energy -1.18 eV per formula unit

---

TbRu3
Space group Pm-3m (No. 221), 4 atoms in the conventional cell
Cell: a = 3.981 Å
Tb ×1 at 0.0000 0.0000 0.0000; neighbours 12 Ru at 2.81 Å, 6 Tb at 3.98 Å
Ru ×3 at 0.0000 0.5000 0.5000; neighbours 8 Ru at 2.81 Å, 4 Tb at 2.81 Å
Volume 63.1 Å³ per formula unit, formation energy 0.69 eV per formula unit

---

Tb5Ru2
Space group C2/c (No. 15), 28 atoms in the conventional cell
Cell: a = 15.779 Å, b = 6.298 Å, c = 7.222 Å, β = 96.96 °
Tb ×8 at 0.0928 0.8863 0.9165; neighbours 4 Ru at 2.73–3.94 Å, 12 Tb at 3.44–4.01 Å
Tb ×8 at 0.2171 0.4207 0.8141; neighbours 3 Ru at 2.81–3.03 Å, 11 Tb at 3.40–4.01 Å
Tb ×4 at 0.0000 0.4181 0.7500; neighbours 4 Ru at 2.89–2.92 Å, 10 Tb at 3.40–3.79 Å
Ru ×8 at 0.1109 0.7105 0.5780; neighbours 9 Tb at 2.73–3.94 Å
Volume 178.1 Å³ per formula unit, formation energy -2.05 eV per formula unit

---

Tb3Ru
Space group Pnma (No. 62), 16 atoms in the conventional cell
Cell: a = 7.232 Å, b = 9.244 Å, c = 6.246 Å
Tb ×8 at 0.1770 0.5640 0.8352; neighbours 3 Ru at 2.83–3.22 Å, 11 Tb at 3.44–3.87 Å
Tb ×4 at 0.0401 0.7500 0.3665; neighbours 3 Ru at 2.72–3.84 Å, 12 Tb at 3.53–3.90 Å
Ru ×4 at 0.3834 0.7500 0.5464; neighbours 9 Tb at 2.72–3.84 Å
Volume 104.4 Å³ per formula unit, formation energy -1.06 eV per formula unit

---

TcRu
Space group P-6m2 (No. 187), 2 atoms in the conventional cell
Cell: a = 2.717 Å, c = 4.312 Å
Tc ×1 at 0.0000 0.0000 0.0000; neighbours 6 Ru at 2.67 Å, 6 Tc at 2.72 Å
Ru ×1 at 0.3333 0.6667 0.5000; neighbours 6 Tc at 2.67 Å, 6 Ru at 2.72 Å
Volume 27.6 Å³ per formula unit, formation energy -0.11 eV per formula unit

---

Ti2TcRu
Space group Fm-3m (No. 225), 16 atoms in the conventional cell
Cell: a = 6.146 Å
Ti ×8 at 0.2500 0.7500 0.2500; neighbours 4 Ru at 2.66 Å, 4 Tc at 2.66 Å, 6 Ti at 3.07 Å
Tc ×4 at 0.0000 0.5000 0.5000; neighbours 8 Ti at 2.66 Å, 6 Ru at 3.07 Å
Ru ×4 at 0.5000 0.5000 0.5000; neighbours 8 Ti at 2.66 Å, 6 Tc at 3.07 Å
Volume 58.0 Å³ per formula unit, formation energy -2.47 eV per formula unit

---

ThRu2
Space group Fd-3m (No. 227), 24 atoms in the conventional cell, origin choice 2
Cell: a = 7.618 Å
Th ×8 at 0.3750 0.8750 0.3750; neighbours 12 Ru at 3.16 Å, 4 Th at 3.30 Å
Ru ×16 at 0.7500 0.7500 0.5000; neighbours 6 Ru at 2.69 Å, 6 Th at 3.16 Å
Volume 55.3 Å³ per formula unit, formation energy -0.81 eV per formula unit

---

Th4Ru
Space group Fd-3m (No. 227), 40 atoms in the conventional cell, origin choice 2
Cell: a = 10.874 Å
Th ×32 at 0.2629 0.7629 0.7629; neighbours 1 Ru at 2.60 Å, 12 Th at 3.45–4.24 Å
Ru ×8 at 0.3750 0.3750 0.8750; neighbours 4 Th at 2.60 Å
Volume 160.7 Å³ per formula unit, formation energy 1.75 eV per formula unit

---

Ru polymorphs (±0.6 kJ/mol)

1) P6_3/mmc, 13.4 Å³ per formula unit, energy above the lowest 0.0 kJ/mol
   Ru: 12 Ru at 2.64–2.70 Å

2) Fm-3m, 13.5 Å³ per formula unit, energy above the lowest 11.2 kJ/mol
   Ru: 12 Ru at 2.67 Å

---

ZRu (Pm-3m), Z = Ti, Zr and Hf (±1.2 kcal/mol per atom)

compound,a (Å),volume per formula unit (Å³),formation energy (kcal/mol)
TiRu,3.062,28.7,-35
ZrRu,3.244,34.1,-32
HfRu,3.218,33.3,-39

---

A2RuX (Fm-3m), distance from A to its nearest neighbours in Å

A \ X  Rh    Pd    Ag
Er     2.90  2.93  2.98
Tm           2.92  2.97
Lu     2.86        2.95

---

G3Ru (Pnma), G = La, Pr, Nd, Sm, Tb, Dy, Ho, Er, Tm and Lu (±0.05 eV/atom)

| compound | a (Å) | b (Å) | c (Å) | volume per formula unit (Å³) | G–Ru distance (Å) | formation energy from the elements (eV/atom) |
| --- | --- | --- | --- | --- | --- | --- |
| La3Ru | 7.403 | 10.030 | 6.570 | 122.0 | 2.80 | -0.133 |
| Pr3Ru | 7.276 | 9.681 | 6.420 | 113.0 | 2.75 | -0.197 |
| Nd3Ru | 7.268 | 9.583 | 6.390 | 111.3 | 2.74 | -0.204 |
| Sm3Ru | 7.273 | 9.399 | 6.313 | 107.9 | 2.75 | -0.223 |
| Tb3Ru | 7.232 | 9.244 | 6.246 | 104.4 | 2.72 | -0.264 |
| Dy3Ru | 7.210 | 9.149 | 6.204 | 102.3 | 2.71 | -0.287 |
| Ho3Ru | 7.207 | 9.073 | 6.185 | 101.1 | 2.70 | -0.303 |
| Er3Ru | 7.204 | 9.020 | 6.163 | 100.1 | 2.70 | -0.312 |
| Tm3Ru | 7.206 | 8.966 | 6.128 | 99.0 | 2.69 | -0.318 |
| Lu3Ru | 7.189 | 8.849 | 6.111 | 97.2 | 2.67 | -0.320 |

---

Crystal structures (±5 kJ/mol per atom)

### Y3Ru4Si12
Space group Cmce (No. 64), 76 atoms in the conventional cell
Cell: a = 18.422 Å, b = 8.070 Å, c = 8.071 Å
Y ×4 at 0.5000 0.0000 0.0000
Y ×8 at 0.2500 0.2480 0.2500
Si ×8 at 0.2059 0.0000 0.0000
Si ×8 at 0.5000 0.1675 0.3325
Si ×16 at 0.3826 0.4955 0.2280
Si ×16 at 0.3826 0.2720 0.0050
Ru ×8 at 0.3312 0.0000 0.0000
Ru ×8 at 0.0000 0.8739 0.1261
Volume 300.0 Å³ per formula unit, formation energy -1157 kJ/mol

### YbRu2Si2
Space group I4/mmm (No. 139), 10 atoms in the conventional cell
Cell: a = 4.146 Å, c = 9.419 Å
Yb ×2 at 0.0000 0.0000 0.0000
Si ×4 at 0.5000 0.5000 0.1313
Ru ×4 at 0.5000 0.0000 0.2500
Volume 81.0 Å³ per formula unit, formation energy -357 kJ/mol
Same arrangement of atoms: ThCo2Si2, YbNi2P2, YRu2Si2, LuOs2Si2

### ZrRu2Si
Space group Cm (No. 8), 8 atoms in the conventional cell
Cell: a = 9.537 Å, b = 3.166 Å, c = 4.212 Å, β = 110.57 °
Zr ×2 at 0.0009 0.5000 0.4715
Si ×2 at 0.2647 0.0000 0.7999
Ru ×2 at 0.2482 0.5000 0.2800
Ru ×2 at 0.9859 0.0000 0.9485
Volume 59.5 Å³ per formula unit, formation energy -183 kJ/mol

### ZrRuSi
Space group P-62m (No. 189), 9 atoms in the conventional cell
Cell: a = 6.666 Å, c = 3.664 Å
Zr ×3 at 0.4136 0.4136 0.0000
Si ×1 at 0.0000 0.0000 0.0000
Si ×2 at 0.6667 0.3333 0.5000
Ru ×3 at 0.0000 0.2445 0.5000
Volume 47.0 Å³ per formula unit, formation energy -281 kJ/mol
Same arrangement of atoms: MgErAu, TmMnGe, GdAuIn, SmCuCd

### SmRu2
Space group Fd-3m (No. 227), 24 atoms in the conventional cell, origin choice 2
Cell: a = 7.546 Å
Sm ×8 at 0.6250 0.1250 0.1250
Ru ×16 at 0.7500 0.0000 0.7500
Volume 53.7 Å³ per formula unit, formation energy -52 kJ/mol
Same arrangement of atoms: ThOs2, ZrMo2, HfCo2, TbAl2

### SmRu4Sn6
Space group I-42m (No. 121), 22 atoms in the conventional cell
Cell: a = 6.830 Å, c = 9.748 Å
Sm ×2 at 0.0000 0.0000 0.5000
Sn ×4 at 0.0000 0.5000 0.0000
Sn ×8 at 0.6773 0.6773 0.2943
Ru ×8 at 0.8281 0.8281 0.0782
Volume 227.4 Å³ per formula unit, formation energy -426 kJ/mol
Same arrangement of atoms: NdRu4Sn6, CeRu4Sn6, YRu4Sn6

### Sm3Ru4Sn13
Space group Pm-3n (No. 223), 40 atoms in the conventional cell
Cell: a = 9.635 Å
Sm ×6 at 0.7500 0.5000 0.0000
Sn ×2 at 0.5000 0.5000 0.5000
Sn ×24 at 0.5000 0.6540 0.8042
Ru ×8 at 0.7500 0.7500 0.7500
Volume 447.3 Å³ per formula unit, formation energy -980 kJ/mol
Same arrangement of atoms: Th3Ru4Sn13, La3Ru4Sn13, La3Rh4Pb13, Pr3Co4Sn13

### Ru2Sn3
Space group P-4c2 (No. 116), 20 atoms in the conventional cell
Cell: a = 6.152 Å, c = 9.885 Å
Sn ×8 at 0.7210 0.8435 0.5841
Sn ×4 at 0.3215 0.3215 0.2500
Ru ×4 at 0.0000 0.5000 0.6249
Ru ×2 at 0.5000 0.5000 0.0000
Ru ×2 at 0.0000 0.0000 0.7500
Volume 93.5 Å³ per formula unit, formation energy -114 kJ/mol